Crystal structures (calculated, from a machine-learned potential, ±3 kJ/mol per atom)

### Ba2PrZrO6
Space group Fm-3m (No. 225), 40 atoms in the conventional cell
Cell: a = 8.573 Å
Ba ×8 at 0.7500 0.7500 0.7500; neighbours 12 O at 3.03 Å
Pr ×4 at 0.0000 0.0000 0.5000; neighbours 6 O at 2.20 Å
Zr ×4 at 0.0000 0.5000 0.5000; neighbours 6 O at 2.09 Å
O ×24 at 0.7565 0.0000 0.0000; neighbours 1 Zr at 2.09 Å, 1 Pr at 2.20 Å, 4 Ba at 3.03 Å
Volume 157.5 Å³ per formula unit, formation energy -3315 kJ/mol

### Ba4PtO6
Space group R-3c (No. 167), 66 atoms in the conventional cell
Cell: a = 10.168 Å, c = 12.626 Å
Ba ×6 at 0.3333 0.6667 0.4167; neighbours 6 O at 2.60 Å
Ba ×18 at 0.0352 0.3333 0.5833; neighbours 8 O at 2.71–2.84 Å
Pt ×6 at 0.3333 0.6667 0.1667; neighbours 6 O at 2.09 Å
O ×36 at 0.5113 0.6889 0.7616; neighbours 1 Pt at 2.09 Å, 5 Ba at 2.60–2.84 Å
Volume 188.4 Å³ per formula unit, formation energy -2583 kJ/mol

### BaPtO3
Space group Pm-3m (No. 221), 5 atoms in the conventional cell
Cell: a = 4.040 Å
Ba ×1 at 0.5000 0.5000 0.5000; neighbours 12 O at 2.86 Å
Pt ×1 at 0.0000 0.0000 0.0000; neighbours 6 O at 2.02 Å
O ×3 at 0.0000 0.0000 0.5000; neighbours 2 Pt at 2.02 Å, 4 Ba at 2.86 Å
Volume 65.9 Å³ per formula unit, formation energy -733 kJ/mol

### BaPtO3
Space group P-1 (No. 2), 70 atoms in the conventional cell
Cell: a = 5.700 Å, b = 5.725 Å, c = 34.304 Å, α = 90.49 °, β = 90.53 °, γ = 119.62 °
Ba ×2 at 0.0278 0.0169 0.8941; neighbours 12 O at 2.64–3.58 Å
Ba ×2 at 0.0147 0.0431 0.3945; neighbours 12 O at 2.53–3.62 Å
Ba ×2 at 0.7152 0.3819 0.8225; neighbours 12 O at 2.62–3.33 Å
Ba ×2 at 0.3536 0.7244 0.3218; neighbours 12 O at 2.63–3.38 Å
Ba ×2 at 0.6476 0.3233 0.2503; neighbours 12 O at 2.53–3.54 Å
Ba ×2 at 0.6612 0.3305 0.9600; neighbours 12 O at 2.52–3.32 Å
Ba ×2 at 0.3287 0.6641 0.4602; neighbours 12 O at 2.53–3.31 Å
Pt ×2 at 0.0367 0.0320 0.7897; neighbours 6 O at 2.00–2.05 Å
Pt ×2 at 0.0077 0.0366 0.2896; neighbours 6 O at 2.01–2.05 Å
Pt ×1 at 0.0000 0.0000 0.0000; neighbours 6 O at 2.03 Å
Pt ×1 at 0.0000 0.0000 0.5000; neighbours 6 O at 2.03 Å
Pt ×2 at 0.6642 0.3375 0.4349; neighbours 6 O at 2.02–2.06 Å
Pt ×2 at 0.3349 0.6642 0.9350; neighbours 6 O at 2.01–2.06 Å
Pt ×2 at 0.6846 0.3842 0.3550; neighbours 6 O at 2.00–2.05 Å
Pt ×2 at 0.3753 0.7012 0.8551; neighbours 6 O at 2.00–2.05 Å
O ×2 at 0.3783 0.2760 0.3155; neighbours 2 Pt at 2.03–2.05 Å, 4 Ba at 2.65–3.29 Å
O ×2 at 0.8753 0.7630 0.3324; neighbours 2 Pt at 2.02–2.05 Å, 4 Ba at 2.53–3.54 Å
O ×2 at 0.7413 0.9328 0.8292; neighbours 2 Pt at 2.03–2.05 Å, 4 Ba at 2.64–3.33 Å
O ×2 at 0.8854 0.2789 0.3163; neighbours 2 Pt at 2.03–2.05 Å, 4 Ba at 2.63–3.25 Å
O ×2 at 0.2388 0.4151 0.8125; neighbours 2 Pt at 2.03–2.05 Å, 4 Ba at 2.53–3.46 Å
O ×2 at 0.2504 0.9367 0.8276; neighbours 2 Pt at 2.03 Å, 4 Ba at 2.62–3.24 Å
O ×2 at 0.3143 0.1479 0.7466; neighbours 2 Pt at 2.01–2.04 Å, 4 Ba at 2.81–3.26 Å
O ×2 at 0.8667 0.7022 0.7557; neighbours 2 Pt at 2.00–2.04 Å, 4 Ba at 2.81–3.38 Å
O ×2 at 0.8645 0.1495 0.7475; neighbours 2 Pt at 2.01–2.04 Å, 4 Ba at 2.84–3.20 Å
O ×2 at 0.0585 0.5294 0.8902; neighbours 2 Pt at 2.00–2.04 Å, 4 Ba at 2.86–3.12 Å
O ×2 at 0.5076 0.9766 0.8988; neighbours 2 Pt at 2.01 Å, 4 Ba at 2.72–3.33 Å
O ×2 at 0.9735 0.5119 0.3973; neighbours 2 Pt at 2.02 Å, 4 Ba at 2.77–3.23 Å
O ×2 at 0.5086 0.5309 0.8948; neighbours 2 Pt at 2.03–2.05 Å, 4 Ba at 2.84–3.05 Å
O ×2 at 0.5256 0.0644 0.3896; neighbours 2 Pt at 2.00–2.05 Å, 4 Ba at 2.85–3.16 Å
O ×2 at 0.5258 0.5126 0.3970; neighbours 2 Pt at 2.03 Å, 4 Ba at 2.77–3.21 Å
O ×2 at 0.2936 0.1054 0.4596; neighbours 2 Pt at 2.03–2.06 Å, 4 Ba at 2.63–3.31 Å
O ×2 at 0.8071 0.6151 0.4789; neighbours 2 Pt at 2.03 Å, 4 Ba at 2.53–3.62 Å
O ×2 at 0.6144 0.8063 0.9789; neighbours 2 Pt at 2.03 Å, 4 Ba at 2.52–3.58 Å
O ×2 at 0.8004 0.1016 0.4602; neighbours 2 Pt at 2.03–2.06 Å, 4 Ba at 2.62–3.28 Å
O ×2 at 0.1051 0.2932 0.9596; neighbours 2 Pt at 2.04–2.06 Å, 4 Ba at 2.64–3.32 Å
O ×2 at 0.1008 0.8021 0.9600; neighbours 2 Pt at 2.03 Å, 4 Ba at 2.62–3.31 Å
Volume 69.5 Å³ per formula unit, formation energy -812 kJ/mol

### Ba5Pt2O9
Space group P321 (No. 150), 48 atoms in the conventional cell
Cell: a = 10.117 Å, c = 8.864 Å
Ba ×6 at 0.0315 0.6968 0.2634; neighbours 9 O at 2.70–2.97 Å
Ba ×1 at 0.0000 0.0000 0.0000; neighbours 6 O at 2.62 Å
Ba ×2 at 0.3333 0.6667 0.7535; neighbours 6 O at 2.57–2.60 Å
Ba ×3 at 0.6339 0.6339 0.0000; neighbours 8 O at 2.78–2.82 Å
Ba ×3 at 0.6696 0.6696 0.5000; neighbours 10 O at 2.81–3.09 Å
Pt ×2 at 0.3333 0.6667 0.1003; neighbours 6 O at 2.04–2.08 Å
Pt ×2 at 0.3333 0.6667 0.4087; neighbours 6 O at 2.02–2.08 Å
Pt ×2 at 0.0000 0.0000 0.3459; neighbours 6 O at 2.04–2.06 Å
O ×3 at 0.1495 0.1495 0.5000; neighbours 2 Pt at 2.04 Å, 4 Ba at 2.72–2.90 Å
O ×6 at 0.1753 0.6817 0.5344; neighbours 1 Pt at 2.02 Å, 5 Ba at 2.57–3.09 Å
O ×6 at 0.5210 0.1705 0.7458; neighbours 2 Pt at 2.08 Å, 4 Ba at 2.77–2.85 Å
O ×6 at 0.0081 0.1754 0.7789; neighbours 1 Pt at 2.06 Å, 5 Ba at 2.62–2.95 Å
O ×6 at 0.8251 0.5114 0.0255; neighbours 1 Pt at 2.04 Å, 5 Ba at 2.60–2.97 Å
Volume 261.9 Å³ per formula unit, formation energy -3446 kJ/mol

### Ba4Pt3O9
Space group P1 (No. 1), 48 atoms in the conventional cell
Cell: a = 8.536 Å, b = 10.003 Å, c = 10.054 Å, α = 119.45 °, β = 90.04 °, γ = 90.04 °
Ba ×1 at 0.2473 0.3176 0.9911; neighbours 9 O at 2.54–3.36 Å
Ba ×1 at 0.0031 0.6413 0.0103; neighbours 8 O at 2.62–2.94 Å
Ba ×1 at 0.5033 0.6622 0.0066; neighbours 10 O at 2.71–3.32 Å
Ba ×1 at 0.2477 0.6769 0.6982; neighbours 9 O at 2.60–3.29 Å
Ba ×1 at 0.2539 0.0261 0.3391; neighbours 9 O at 2.61–2.99 Å
Ba ×1 at 0.7525 0.7016 0.6729; neighbours 9 O at 2.60–3.27 Å
Ba ×1 at 0.9997 0.3578 0.3602; neighbours 8 O at 2.64–2.85 Å
Ba ×1 at 0.4996 0.3322 0.3343; neighbours 10 O at 2.73–3.24 Å
Ba ×1 at 0.4977 0.0058 0.6699; neighbours 10 O at 2.76–3.16 Å
Ba ×1 at 0.9992 0.0082 0.6566; neighbours 8 O at 2.57–2.97 Å
Ba ×1 at 0.7481 0.3280 0.0226; neighbours 9 O at 2.61–2.87 Å
Ba ×1 at 0.7507 0.9942 0.3293; neighbours 9 O at 2.52–3.36 Å
Pt ×1 at 0.7579 0.4105 0.7430; neighbours 4 O at 2.04–2.07 Å
Pt ×1 at 0.3387 0.9977 0.9959; neighbours 6 O at 2.00–2.10 Å
Pt ×1 at 0.6609 0.9989 0.9969; neighbours 6 O at 2.01–2.08 Å
Pt ×1 at 0.0962 0.3366 0.6654; neighbours 6 O at 1.99–2.13 Å
Pt ×1 at 0.4193 0.3351 0.6635; neighbours 6 O at 1.97–2.13 Å
Pt ×1 at 0.2421 0.7369 0.4058; neighbours 4 O at 2.04–2.07 Å
Pt ×1 at 0.9037 0.6600 0.3326; neighbours 6 O at 2.01–2.10 Å
Pt ×1 at 0.5807 0.6577 0.3293; neighbours 6 O at 1.98–2.13 Å
Pt ×1 at 0.9995 0.0005 0.0765; neighbours 4 O at 2.05–2.08 Å
O ×1 at 0.4983 0.1478 0.9999; neighbours 2 Pt at 2.01 Å, 4 Ba at 2.73–2.93 Å
O ×1 at 0.7753 0.0100 0.8283; neighbours 1 Pt at 2.01 Å, 4 Ba at 2.57–2.84 Å
O ×1 at 0.5735 0.3257 0.8077; neighbours 2 Pt at 1.99–2.04 Å, 4 Ba at 2.61–3.36 Å
O ×1 at 0.9434 0.3270 0.8123; neighbours 2 Pt at 2.01–2.07 Å, 4 Ba at 2.69–3.18 Å
O ×1 at 0.2592 0.4895 0.8317; neighbours 2 Pt at 2.13 Å, 4 Ba at 2.72–2.87 Å
O ×1 at 0.2564 0.1845 0.6605; neighbours 2 Pt at 2.03 Å, 4 Ba at 2.76–2.91 Å
O ×1 at 0.8166 0.8480 0.9994; neighbours 2 Pt at 2.02–2.05 Å, 4 Ba at 2.66–3.28 Å
O ×1 at 0.9448 0.4987 0.6802; neighbours 2 Pt at 2.02–2.07 Å, 4 Ba at 2.64–3.09 Å
O ×1 at 0.5005 0.8474 0.8503; neighbours 2 Pt at 2.04 Å, 4 Ba at 2.71–2.96 Å
O ×1 at 0.5737 0.4906 0.6718; neighbours 2 Pt at 2.01–2.05 Å, 4 Ba at 2.60–3.29 Å
O ×1 at 0.9773 0.1717 0.4914; neighbours 1 Pt at 1.99 Å, 4 Ba at 2.59–2.85 Å
O ×1 at 0.2234 0.9969 0.8227; neighbours 1 Pt at 2.00 Å, 4 Ba at 2.58–2.83 Å
O ×1 at 0.5326 0.1691 0.4899; neighbours 1 Pt at 1.97 Å, 4 Ba at 2.52–2.99 Å
O ×1 at 0.2569 0.3527 0.5217; neighbours 2 Pt at 2.06 Å, 4 Ba at 2.74–2.85 Å
O ×1 at 0.4281 0.6648 0.4843; neighbours 2 Pt at 2.01–2.06 Å, 4 Ba at 2.60–3.27 Å
O ×1 at 0.0538 0.6765 0.4955; neighbours 2 Pt at 2.02–2.07 Å, 4 Ba at 2.62–3.07 Å
O ×1 at 0.7422 0.5165 0.3492; neighbours 2 Pt at 2.05 Å, 4 Ba at 2.73–2.87 Å
O ×1 at 0.7425 0.8247 0.4813; neighbours 2 Pt at 2.10–2.13 Å, 4 Ba at 2.75–2.84 Å
O ×1 at 0.8111 0.1489 0.1559; neighbours 2 Pt at 2.02–2.07 Å, 4 Ba at 2.64–3.23 Å
O ×1 at 0.1872 0.1523 0.1490; neighbours 2 Pt at 2.02–2.08 Å, 4 Ba at 2.65–3.24 Å
O ×1 at 0.0226 0.4816 0.1694; neighbours 1 Pt at 2.01 Å, 4 Ba at 2.59–2.79 Å
O ×1 at 0.4671 0.4830 0.1632; neighbours 1 Pt at 1.98 Å, 4 Ba at 2.54–2.93 Å
O ×1 at 0.0577 0.8079 0.3252; neighbours 2 Pt at 2.01–2.05 Å, 4 Ba at 2.70–3.21 Å
O ×1 at 0.4247 0.8003 0.3180; neighbours 2 Pt at 2.00–2.04 Å, 4 Ba at 2.61–3.36 Å
O ×1 at 0.7442 0.6561 0.1793; neighbours 2 Pt at 2.04 Å, 4 Ba at 2.71–2.95 Å
O ×1 at 0.5015 0.9933 0.1506; neighbours 2 Pt at 2.08–2.10 Å, 4 Ba at 2.75–2.96 Å
O ×1 at 0.1838 0.8497 0.0045; neighbours 2 Pt at 2.02–2.05 Å, 4 Ba at 2.62–3.32 Å
Volume 249.2 Å³ per formula unit, formation energy -3014 kJ/mol

### Ba4Pt3O9
Space group P1 (No. 1), 48 atoms in the conventional cell
Cell: a = 8.536 Å, b = 10.006 Å, c = 10.082 Å, α = 60.34 °, β = 89.84 °, γ = 89.74 °
Ba ×1 at 0.2526 0.3094 0.6643; neighbours 9 O at 2.59–3.21 Å
Ba ×1 at 0.9993 0.6524 0.3377; neighbours 8 O at 2.56–3.01 Å
Ba ×1 at 0.4982 0.6674 0.3234; neighbours 10 O at 2.77–3.17 Å
Ba ×1 at 0.2480 0.0191 0.3067; neighbours 9 O at 2.59–3.28 Å
Ba ×1 at 0.2508 0.6724 0.0139; neighbours 9 O at 2.56–2.93 Å
Ba ×1 at 0.4998 0.3520 0.9984; neighbours 10 O at 2.71–3.33 Å
Ba ×1 at 0.0004 0.3718 0.9982; neighbours 8 O at 2.64–2.90 Å
Ba ×1 at 0.7489 0.6827 0.9925; neighbours 9 O at 2.57–2.98 Å
Ba ×1 at 0.7490 0.3357 0.6869; neighbours 9 O at 2.60–3.24 Å
Ba ×1 at 0.5010 0.9927 0.6705; neighbours 10 O at 2.71–3.27 Å
Ba ×1 at 0.0029 0.9909 0.6478; neighbours 8 O at 2.63–2.92 Å
Ba ×1 at 0.7512 0.9698 0.3304; neighbours 9 O at 2.60–3.25 Å
Pt ×1 at 0.3393 0.0032 0.0033; neighbours 6 O at 2.00–2.11 Å
Pt ×1 at 0.7560 0.2528 0.4063; neighbours 4 O at 2.05–2.07 Å
Pt ×1 at 0.0947 0.3327 0.3313; neighbours 6 O at 1.99–2.13 Å
Pt ×1 at 0.4177 0.3315 0.3310; neighbours 6 O at 1.97–2.13 Å
Pt ×1 at 0.0003 0.0790 0.9257; neighbours 4 O at 2.06 Å
Pt ×1 at 0.5816 0.6677 0.6696; neighbours 6 O at 1.97–2.12 Å
Pt ×1 at 0.9047 0.6675 0.6684; neighbours 6 O at 2.00–2.11 Å
Pt ×1 at 0.2434 0.6637 0.5932; neighbours 4 O at 2.04–2.07 Å
Pt ×1 at 0.6615 0.0013 0.0029; neighbours 6 O at 2.00–2.10 Å
O ×1 at 0.5014 0.1606 0.8458; neighbours 2 Pt at 2.10 Å, 4 Ba at 2.71–2.99 Å
O ×1 at 0.8149 0.0050 0.8490; neighbours 2 Pt at 2.01–2.06 Å, 4 Ba at 2.64–3.27 Å
O ×1 at 0.9421 0.3211 0.4890; neighbours 2 Pt at 2.01–2.07 Å, 4 Ba at 2.64–3.16 Å
O ×1 at 0.5694 0.3219 0.4868; neighbours 2 Pt at 2.00–2.05 Å, 4 Ba at 2.60–3.21 Å
O ×1 at 0.2561 0.1646 0.4857; neighbours 2 Pt at 2.13 Å, 4 Ba at 2.75–2.82 Å
O ×1 at 0.2557 0.4734 0.3463; neighbours 2 Pt at 2.03 Å, 4 Ba at 2.77–2.93 Å
O ×1 at 0.9417 0.1835 0.3224; neighbours 2 Pt at 2.02–2.07 Å, 4 Ba at 2.66–3.13 Å
O ×1 at 0.5731 0.1839 0.3238; neighbours 2 Pt at 2.01–2.05 Å, 4 Ba at 2.60–3.28 Å
O ×1 at 0.2562 0.3395 0.1764; neighbours 2 Pt at 2.06 Å, 4 Ba at 2.71–2.90 Å
O ×1 at 0.5329 0.5046 0.1674; neighbours 1 Pt at 1.97 Å, 4 Ba at 2.57–2.90 Å
O ×1 at 0.9781 0.5109 0.1692; neighbours 1 Pt at 1.99 Å, 4 Ba at 2.63–2.83 Å
O ×1 at 0.7738 0.8224 0.1715; neighbours 1 Pt at 2.00 Å, 4 Ba at 2.56–2.82 Å
O ×1 at 0.8164 0.1536 0.0047; neighbours 2 Pt at 2.03–2.06 Å, 4 Ba at 2.67–3.33 Å
O ×1 at 0.4997 0.8583 0.9970; neighbours 2 Pt at 2.01 Å, 4 Ba at 2.77–2.87 Å
O ×1 at 0.1845 0.1602 0.9964; neighbours 2 Pt at 2.02–2.06 Å, 4 Ba at 2.64–3.32 Å
O ×1 at 0.1868 0.0000 0.8521; neighbours 2 Pt at 2.02–2.07 Å, 4 Ba at 2.63–3.26 Å
O ×1 at 0.0234 0.6844 0.8297; neighbours 1 Pt at 2.00 Å, 4 Ba at 2.65–2.85 Å
O ×1 at 0.4648 0.6814 0.8310; neighbours 1 Pt at 1.97 Å, 4 Ba at 2.56–2.93 Å
O ×1 at 0.7443 0.5204 0.8236; neighbours 2 Pt at 2.05 Å, 4 Ba at 2.71–2.88 Å
O ×1 at 0.4274 0.5131 0.6781; neighbours 2 Pt at 2.00–2.04 Å, 4 Ba at 2.59–3.24 Å
O ×1 at 0.0592 0.5117 0.6746; neighbours 2 Pt at 2.01–2.06 Å, 4 Ba at 2.65–3.15 Å
O ×1 at 0.7427 0.8252 0.6540; neighbours 2 Pt at 2.04 Å, 4 Ba at 2.71–2.98 Å
O ×1 at 0.7441 0.6516 0.5183; neighbours 2 Pt at 2.11 Å, 4 Ba at 2.75–2.83 Å
O ×1 at 0.4294 0.8138 0.5141; neighbours 2 Pt at 2.00–2.06 Å, 4 Ba at 2.59–3.25 Å
O ×1 at 0.0544 0.8132 0.5066; neighbours 2 Pt at 2.02–2.07 Å, 4 Ba at 2.63–3.09 Å
O ×1 at 0.2253 0.8323 0.1773; neighbours 1 Pt at 2.00 Å, 4 Ba at 2.59–2.81 Å
O ×1 at 0.5005 0.0091 0.1483; neighbours 2 Pt at 2.03 Å, 4 Ba at 2.71–2.99 Å
Volume 249.4 Å³ per formula unit, formation energy -3011 kJ/mol

### Ba20Ru11PtO48
Space group Pm (No. 6), 80 atoms in the conventional cell
Cell: a = 10.822 Å, b = 5.847 Å, c = 19.697 Å, β = 90.15 °
Ba: neighbours 9 to 12 O at 2.50–3.51 Å
Ru: neighbours 6 O at 1.86–2.12 Å, 0 to 2 Ru at 2.47–2.69 Å
Pt: neighbours 6 O at 2.00–2.04 Å
O: neighbours 0 to 1 Pt at 2.00–2.04 Å, 1 to 2 Ru at 1.86–2.12 Å, 4 to 5 Ba at 2.50–3.51 Å
Volume 1246.4 Å³ per formula unit, formation energy -16694 kJ/mol

* * *

Reaction energies between solids at 0 K

BaO + CdCl2 → BaCl2 + CdO   −42 ± 1.9 kcal/mol
Cs2S + CaSe → Cs2Se + CaS   −10 ± 3 kcal/mol